# Crystal structures of Li2V3P4O14 (calculated, from a machine-learned potential, ±4 kcal/mol)

1) P2_1/c, 255.0 Å³ per formula unit, relative energy 0.0 kcal/mol; a = 7.288 Å, b = 7.747 Å, c = 9.652 Å, β = 110.6 °
   Li: 4 O at 1.90–2.40 Å
   V: 6 O at 2.10–2.21 Å
   P: 4 O at 1.50–1.61 Å
   O: 1 to 2 P at 1.50–1.61 Å, 0 to 2 V at 2.10–2.21 Å, 0 to 1 Li at 1.90–2.40 Å

2) P-1, 244.8 Å³ per formula unit, relative energy 16.7 kcal/mol; a = 5.484 Å, b = 6.893 Å, c = 7.309 Å, α = 74.1 °, β = 82.9 °, γ = 67.1 °
   Li: 4 O at 2.00–2.06 Å
   V: 6 O at 2.09–2.33 Å
   P: 4 O at 1.50–1.61 Å
   O: 1 to 2 P at 1.50–1.61 Å, 0 to 2 V at 2.09–2.33 Å, 0 to 1 Li at 2.00–2.06 Å

3) P-1, 247.6 Å³ per formula unit, relative energy 13.0 kcal/mol; a = 5.188 Å, b = 6.509 Å, c = 15.572 Å, α = 82.1 °, β = 84.1 °, γ = 72.3 °
   Li: 3 to 4 O at 1.90–2.14 Å
   V: 6 O at 2.04–2.37 Å
   P: 4 O at 1.48–1.60 Å
   O: 1 to 2 P at 1.48–1.60 Å, 0 to 2 V at 2.04–2.37 Å, 0 to 3 Li at 1.90–2.14 Å


# Crystal structures of Li2V3SbO8 (±2 kcal/mol)

a) R-3, 149.9 Å³ per formula unit, relative energy 4.0 kcal/mol; a = 5.896 Å, c = 14.933 Å
   Li (0.333, 0.667, 0.798): 4 O at 1.99–2.01 Å
   V (0.000, 0.500, 0.000): 6 O at 1.98–2.08 Å
   Sb (0.667, 0.333, 0.833): 6 O at 1.99 Å
   O (0.333, 0.667, 0.932): 3 V at 1.98 Å, 1 Li at 2.01 Å
   O (0.508, 0.031, 0.749): 1 Sb at 1.99 Å, 1 Li at 1.99 Å, 2 V at 2.02–2.08 Å

b) P31c, 142.8 Å³ per formula unit, relative energy 0.0 kcal/mol; a = 5.863 Å, c = 9.595 Å
   Li (0.333, 0.667, 0.097): 4 O at 1.94 Å
   Li (0.000, 0.000, 0.010): 4 O at 1.78–1.96 Å
   V (0.656, 0.831, 0.786): 6 O at 1.95–2.09 Å, 2 V at 2.84 Å
   Sb (0.333, 0.667, 0.511): 6 O at 1.97–2.04 Å
   O (0.333, 0.667, 0.895): 1 Li at 1.94 Å, 3 V at 1.95 Å
   O (0.000, 0.000, 0.696): 1 Li at 1.78 Å, 3 V at 1.95 Å
   O (0.160, 0.333, 0.407): 1 Li at 1.96 Å, 1 Sb at 1.97 Å, 2 V at 2.06–2.09 Å
   O (0.036, 0.527, 0.653): 1 Li at 1.95 Å, 2 V at 1.98–2.07 Å, 1 Sb at 2.04 Å

c) P4_332, 149.8 Å³ per formula unit, relative energy 3.5 kcal/mol; a = 8.431 Å
   Li (0.502, 0.502, 0.502): 4 O at 2.00 Å
   V (0.618, 0.632, 0.125): 6 O at 1.97–2.06 Å
   Sb (0.625, 0.375, 0.875): 6 O at 1.99 Å
   O (0.609, 0.610, 0.882): 1 Sb at 1.99 Å, 1 Li at 2.00 Å, 2 V at 2.03–2.06 Å
   O (0.615, 0.115, 0.385): 3 V at 1.97 Å, 1 Li at 2.00 Å


# Crystal structures of Li2V3WO8 (±9 kJ/mol)

a) P31c, 141.5 Å³ per formula unit, relative energy 0.0 kJ/mol; a = 5.844 Å, c = 9.567 Å
   Li (0.333, 0.667, 0.901): 4 O at 1.94–1.95 Å
   Li (0.000, 0.000, 0.991): 4 O at 1.77–1.98 Å
   V (0.174, 0.832, 0.214): 6 O at 1.95–2.09 Å, 2 V at 2.84 Å
   W (0.333, 0.667, 0.488): 6 O at 1.94–2.02 Å
   O (0.164, 0.825, 0.593): 1 W at 1.94 Å, 1 Li at 1.98 Å, 2 V at 2.07–2.09 Å
   O (0.038, 0.514, 0.346): 1 Li at 1.95 Å, 2 V at 1.98–2.05 Å, 1 W at 2.02 Å
   O (0.333, 0.667, 0.104): 1 Li at 1.94 Å, 3 V at 1.95 Å
   O (0.000, 0.000, 0.307): 1 Li at 1.77 Å, 3 V at 1.95 Å

b) P4_332, 145.7 Å³ per formula unit, relative energy 7.3 kJ/mol; a = 8.352 Å
   Li (0.495, 0.495, 0.495): 4 O at 1.94–1.97 Å
   V (0.624, 0.626, 0.125): 6 O at 1.97–2.05 Å
   W (0.625, 0.375, 0.875): 6 O at 1.97 Å
   O (0.617, 0.610, 0.880): 1 W at 1.97 Å, 1 Li at 1.97 Å, 2 V at 2.03–2.05 Å
   O (0.611, 0.111, 0.389): 1 Li at 1.94 Å, 3 V at 1.97 Å

c) R-3m, 145.6 Å³ per formula unit, relative energy 5.5 kJ/mol; a = 5.913 Å, c = 14.423 Å
   Li (0.333, 0.667, 0.796): 4 O at 1.94–1.97 Å
   V (0.667, 0.833, 0.333): 6 O at 1.98–2.03 Å
   W (0.333, 0.667, 0.167): 6 O at 1.97 Å
   O (0.333, 0.667, 0.930): 1 Li at 1.94 Å, 3 V at 1.98 Å
   O (0.181, 0.362, 0.083): 1 Li at 1.97 Å, 1 W at 1.97 Å, 2 V at 2.03 Å


# Crystal structures of Li2V5P4O16 (±17 kJ/mol)

1) P-1, 292.7 Å³ per formula unit, relative energy 0.0 kJ/mol; a = 5.070 Å, b = 7.794 Å, c = 7.888 Å, α = 106.3 °, β = 94.9 °, γ = 99.1 °
   Li: 4 O at 1.99–2.40 Å
   V: 6 O at 2.05–2.27 Å
   P: 4 O at 1.51–1.57 Å
   O: 1 P at 1.51–1.57 Å, 1 to 2 V at 2.05–2.27 Å, 0 to 1 Li at 1.99–2.40 Å
2) P1, 301.8 Å³ per formula unit, relative energy 514.3 kJ/mol; a = 5.517 Å, b = 7.777 Å, c = 8.367 Å, α = 112.3 °, β = 105.3 °, γ = 101.5 °
   Li: 5 to 6 O at 1.82–2.48 Å
   V: 5 to 6 O at 1.63–2.48 Å
   P: 3 O at 1.50–1.60 Å, 0 to 1 P at 2.14 Å
   O: 1 to 3 V at 1.63–2.48 Å, 0 to 1 P at 1.50–1.60 Å, 0 to 2 Li at 1.82–2.48 Å


# Crystal structures of Li2V6O15 (±15 kJ/mol)

a) Cm, 264.6 Å³ per formula unit, relative energy 0.0 kJ/mol
   Li: 4 O at 1.88–2.08 Å
   V: 5 to 6 O at 1.60–2.28 Å
   O: 1 to 4 V at 1.60–2.28 Å, 0 to 2 Li at 1.88–2.08 Å
b) P1, 259.6 Å³ per formula unit, relative energy 19.6 kJ/mol
   Li: 3 to 4 O at 1.90–2.35 Å
   V: 6 O at 1.61–2.63 Å
   O: 1 to 4 V at 1.61–2.63 Å, 0 to 2 Li at 1.90–2.35 Å


# Crystal structures of Li2VF4 (±7 meV/atom)

1) P4_122, 73.1 Å³ per formula unit, relative energy 0 meV/atom; a = 5.924 Å, c = 8.330 Å
   Li (0.255, 0.255, 0.375): 4 F at 1.87–1.93 Å
   Li (0.282, 0.500, 0.750): 6 F at 1.92–2.15 Å
   V (0.000, 0.262, 0.000): 6 F at 2.04–2.09 Å
   F (0.017, 0.253, 0.752): 2 Li at 1.93–2.15 Å, 2 V at 2.07 Å
   F (0.254, 0.494, 0.989): 3 Li at 1.87–2.00 Å, 1 V at 2.04 Å

2) C2/m, 81.5 Å³ per formula unit, relative energy 0 meV/atom; a = 10.654 Å, b = 3.204 Å, c = 4.953 Å, β = 105.3 °
   Li (0.839, 0.000, 0.946): 4 F at 1.80–1.90 Å
   V (0.000, 0.500, 0.500): 6 F at 2.07 Å
   F (0.846, 0.500, 0.143): 3 Li at 1.87–1.90 Å, 1 V at 2.07 Å
   F (0.926, 0.000, 0.678): 1 Li at 1.80 Å, 2 V at 2.08 Å

3) Cmmm, 75.0 Å³ per formula unit, relative energy 15 meV/atom; a = 5.646 Å, b = 8.602 Å, c = 3.087 Å
   Li (0.500, 0.655, 0.500): 4 F at 1.80–1.92 Å
   V (0.500, 0.000, 0.000): 6 F at 2.04–2.11 Å
   F (0.246, 0.000, 0.500): 2 Li at 1.92 Å, 2 V at 2.11 Å
   F (0.500, 0.763, 0.000): 2 Li at 1.80 Å, 1 V at 2.04 Å

4) I4/mmm, 71.7 Å³ per formula unit, relative energy 47 meV/atom; a = 4.060 Å, c = 8.704 Å
   Li (0.000, 0.500, 0.750): 6 F at 2.03–2.18 Å
   V (0.000, 0.000, 0.000): 6 F at 2.03–2.06 Å
   F (0.000, 0.000, 0.764): 4 Li at 2.03 Å, 1 V at 2.06 Å
   F (0.500, 0.000, 0.000): 2 V at 2.03 Å, 2 Li at 2.18 Å